Relaxed crystal structures (calculated, machine-learned potential, ±5 kJ/mol per atom)

Ba2UCrTe7
Space group Pnma (No. 62), 44 atoms in the conventional cell
Cell: a = 12.463 Å, b = 6.138 Å, c = 18.547 Å
Ba ×4 at 0.8232 0.7500 0.4421; neighbours 10 Te at 3.49–3.71 Å, 2 U at 4.78 Å
Ba ×4 at 0.9473 0.7500 0.7771; neighbours 10 Te at 3.52–3.70 Å, 4 U at 4.84–5.13 Å
U ×4 at 0.7912 0.7500 0.1243; neighbours 8 Te at 3.09–3.28 Å, 2 Cr at 3.80 Å, 6 Ba at 4.78–5.13 Å
Cr ×4 at 0.5000 0.0000 0.5000; neighbours 6 Te at 2.75–2.79 Å, 2 Cr at 3.07 Å, 2 U at 3.80 Å
Te ×8 at 0.5772 0.9998 0.1020; neighbours 2 Te at 3.07 Å, 1 U at 3.10 Å, 3 Ba at 3.56–3.61 Å
Te ×8 at 0.8064 0.9992 0.2694; neighbours 2 Te at 3.06–3.08 Å, 1 U at 3.10 Å, 3 Ba at 3.52–3.56 Å
Te ×4 at 0.5401 0.7500 0.3798; neighbours 2 Cr at 2.75 Å, 1 U at 3.10 Å, 3 Ba at 3.62–3.71 Å
Te ×4 at 0.8262 0.7500 0.9591; neighbours 2 Cr at 2.76 Å, 1 U at 3.09 Å, 3 Ba at 3.60–3.70 Å
Te ×4 at 0.1393 0.7500 0.9161; neighbours 2 Cr at 2.79 Å, 2 U at 3.28 Å, 2 Ba at 3.49–3.52 Å
Volume 354.7 Å³ per formula unit, formation energy -1238 kJ/mol

CsBa3
Space group Fm-3m (No. 225), 16 atoms in the conventional cell
Cell: a = 10.379 Å
Cs ×4 at 0.5000 0.0000 0.5000; neighbours 14 Ba at 4.49–5.19 Å
Ba ×8 at 0.7500 0.7500 0.2500; neighbours 10 Ba at 4.49–5.19 Å, 4 Cs at 4.49 Å
Ba ×4 at 0.5000 0.0000 0.0000; neighbours 8 Ba at 4.49 Å, 6 Cs at 5.19 Å
Volume 279.5 Å³ per formula unit, formation energy 60 kJ/mol

CsBa3
Space group I4/mmm (No. 139), 8 atoms in the conventional cell
Cell: a = 6.532 Å, c = 13.252 Å
Cs ×2 at 0.0000 0.0000 0.0000; neighbours 12 Ba at 4.62–4.65 Å
Ba ×4 at 0.0000 0.5000 0.2500; neighbours 8 Ba at 4.62–4.65 Å, 4 Cs at 4.65 Å
Ba ×2 at 0.0000 0.0000 0.5000; neighbours 4 Cs at 4.62 Å, 8 Ba at 4.65 Å
Volume 282.7 Å³ per formula unit, formation energy 58 kJ/mol

CsBa2Ni2F9
Space group R3m (No. 160), 42 atoms in the conventional cell
Cell: a = 5.820 Å, c = 21.046 Å
Cs ×3 at 0.0000 0.0000 0.7862; neighbours 12 F at 2.91–3.11 Å
Ba ×3 at 0.3333 0.6667 0.6677; neighbours 12 F at 2.72–2.91 Å
Ba ×3 at 0.3333 0.6667 0.8732; neighbours 12 F at 2.72–3.07 Å
Ni ×3 at 0.6667 0.3333 0.9455; neighbours 6 F at 1.95–2.06 Å
Ni ×3 at 0.6667 0.3333 0.7252; neighbours 6 F at 1.96–2.06 Å
F ×9 at 0.4935 0.5065 0.9975; neighbours 2 Ni at 2.06 Å, 3 Ba at 2.91–3.07 Å, 1 Cs at 3.11 Å
F ×9 at 0.3327 0.1663 0.8992; neighbours 1 Ni at 1.95 Å, 3 Ba at 2.72–2.96 Å, 1 Cs at 2.91 Å
F ×9 at 0.0067 0.5034 0.7706; neighbours 1 Ni at 1.96 Å, 2 Ba at 2.72 Å, 2 Cs at 2.93 Å
Volume 205.8 Å³ per formula unit, formation energy -4336 kJ/mol

CsBa2Zn2F9
Space group R3m (No. 160), 42 atoms in the conventional cell
Cell: a = 5.869 Å, c = 20.921 Å
Cs ×3 at 0.6667 0.3333 0.5485; neighbours 12 F at 2.90–3.09 Å
Ba ×3 at 0.3333 0.6667 0.6658; neighbours 12 F at 2.72–2.94 Å
Ba ×3 at 0.3333 0.6667 0.4578; neighbours 12 F at 2.72–3.01 Å
Zn ×3 at 0.0000 0.0000 0.3909; neighbours 6 F at 1.95–2.10 Å
Zn ×3 at 0.0000 0.0000 0.6038; neighbours 6 F at 1.96–2.13 Å
F ×9 at 0.8308 0.1692 0.4351; neighbours 1 Zn at 1.95 Å, 3 Ba at 2.72–2.97 Å, 1 Cs at 2.90 Å
F ×9 at 0.1723 0.8277 0.5618; neighbours 1 Zn at 1.96 Å, 2 Ba at 2.72 Å, 2 Cs at 2.95 Å
F ×9 at 0.6520 0.8260 0.3364; neighbours 2 Zn at 2.10–2.13 Å, 3 Ba at 2.94–3.01 Å, 1 Cs at 3.09 Å
Volume 208.0 Å³ per formula unit, formation energy -4560 kJ/mol

Cs2BaH6N2O12
Space group Pnnm (No. 58), 46 atoms in the conventional cell
Cell: a = 6.226 Å, b = 12.891 Å, c = 8.115 Å
Cs ×4 at 0.1717 0.6387 0.5000; neighbours 14 O at 3.11–3.80 Å, 3 N at 4.09 Å
Ba ×2 at 0.0000 0.0000 0.5000; neighbours 12 O at 2.85–3.37 Å, 2 N at 2.92 Å
H ×4 at 0.3598 0.1969 0.5000; neighbours 1 N at 1.01 Å
H ×8 at 0.4925 0.1078 0.6002; neighbours 1 N at 1.02 Å
N ×4 at 0.3979 0.1205 0.5000; neighbours 3 H at 1.01 Å, 1 Ba at 2.92 Å, 3 Cs at 4.09 Å
O ×8 at 0.1698 0.8542 0.8198; neighbours 2 O at 1.34 Å, 1 Ba at 3.37 Å, 3 Cs at 3.43–3.80 Å
O ×8 at 0.0156 0.8245 0.7142; neighbours 1 O at 1.34 Å, 1 Ba at 2.85 Å, 2 Cs at 3.11–3.19 Å
O ×8 at 0.2721 0.9418 0.7732; neighbours 1 O at 1.35 Å, 1 Ba at 2.89 Å, 2 Cs at 3.15–3.26 Å
Volume 325.7 Å³ per formula unit, formation energy -1346 kJ/mol